Relaxed crystal structures (computed, machine-learned potential, ±0.9 kcal/mol per atom)

### Cs6Cu12U2S15
Space group Ia-3d (No. 230), 280 atoms in the conventional cell
Cell: a = 19.048 Å
Cs ×48 at 0.7173 0.4673 0.3750; neighbours 8 S at 3.39–3.88 Å
U ×16 at 0.2500 0.7500 0.2500; neighbours 6 S at 2.60 Å
Cu ×96 at 0.1738 0.8938 0.2576; neighbours 3 S at 2.23–2.25 Å
S ×96 at 0.4655 0.4558 0.8758; neighbours 2 Cu at 2.25 Å, 1 U at 2.60 Å, 3 Cs at 3.39–3.68 Å
S ×24 at 0.5000 0.2500 0.8750; neighbours 4 Cu at 2.23 Å, 4 Cs at 3.88 Å
Volume 863.9 Å³ per formula unit, formation energy -823 kcal/mol
Same arrangement of atoms: Rb6Cu12U2S15, K6Cu12U2S15

---

### Cs3Cu8Se6
Space group C2/m (No. 12), 34 atoms in the conventional cell
Cell: a = 18.867 Å, b = 4.000 Å, c = 10.342 Å, β = 107.02 °
Cs ×2 at 0.5000 0.0000 0.0000; neighbours 8 Se at 3.56–3.62 Å
Cs ×4 at 0.8092 0.5000 0.6883; neighbours 7 Se at 3.52–3.83 Å
Cu ×4 at 0.7000 0.0000 0.9176; neighbours 4 Se at 2.47–2.61 Å
Cu ×4 at 0.6062 0.5000 0.7850; neighbours 4 Se at 2.37–2.69 Å
Cu ×4 at 0.9808 0.5000 0.3601; neighbours 3 Se at 2.41–2.44 Å
Cu ×4 at 0.9218 0.0000 0.4654; neighbours 4 Se at 2.36–3.11 Å
Se ×4 at 0.6629 0.5000 0.0215; neighbours 4 Cu at 2.37–2.48 Å, 4 Cs at 3.52–3.62 Å
Se ×4 at 0.9667 0.0000 0.7039; neighbours 5 Cu at 2.36–3.11 Å, 4 Cs at 3.55 Å
Se ×4 at 0.8493 0.5000 0.3463; neighbours 6 Cu at 2.44–2.69 Å, 3 Cs at 3.53–3.83 Å
Volume 373.1 Å³ per formula unit, formation energy -253 kcal/mol

---

### CsCuSe4
Space group P2_12_12_1 (No. 19), 24 atoms in the conventional cell
Cell: a = 5.530 Å, b = 8.908 Å, c = 13.744 Å
Cs ×4 at 0.1682 0.4430 0.1698; neighbours 12 Se at 3.57–4.46 Å
Cu ×4 at 0.4620 0.6362 0.9392; neighbours 4 Se at 2.39–2.53 Å
Se ×4 at 0.0870 0.9169 0.5681; neighbours 2 Se at 2.35–2.38 Å, 3 Cs at 3.57–4.46 Å
Se ×4 at 0.3441 0.8637 0.1626; neighbours 2 Se at 2.37 Å, 1 Cu at 2.53 Å, 3 Cs at 3.62–3.87 Å
Se ×4 at 0.1698 0.6189 0.4083; neighbours 1 Se at 2.35 Å, 1 Cu at 2.42 Å, 3 Cs at 3.60–3.74 Å
Se ×4 at 0.6359 0.6963 0.0972; neighbours 1 Se at 2.37 Å, 2 Cu at 2.39–2.43 Å, 3 Cs at 3.57–4.03 Å
Volume 169.3 Å³ per formula unit, formation energy -75 kcal/mol

---

### CsCu3Sm2Se5
Space group Cmcm (No. 63), 44 atoms in the conventional cell
Cell: a = 4.155 Å, b = 14.568 Å, c = 17.462 Å
Cs ×4 at 0.0000 0.4384 0.2500; neighbours 9 Se at 3.49–4.36 Å
Sm ×8 at 0.5000 0.1921 0.0920; neighbours 6 Se at 2.84–2.95 Å
Cu ×4 at 0.0000 0.1563 0.2500; neighbours 4 Se at 2.39–2.79 Å
Cu ×8 at 0.5000 0.4159 0.4693; neighbours 4 Se at 2.50–2.53 Å
Se ×4 at 0.5000 0.2379 0.2500; neighbours 2 Cu at 2.39 Å, 2 Sm at 2.84 Å, 3 Cs at 3.58–4.36 Å
Se ×8 at 0.5000 0.4412 0.8873; neighbours 3 Cu at 2.53–2.79 Å, 2 Sm at 2.87 Å, 2 Cs at 3.63 Å
Se ×8 at 0.5000 0.1666 0.9298; neighbours 2 Cu at 2.50 Å, 3 Sm at 2.86–2.95 Å, 1 Cs at 3.49 Å
Volume 264.3 Å³ per formula unit, formation energy -345 kcal/mol

---

### CsCu3Tb2Se5
Space group Cmcm (No. 63), 44 atoms in the conventional cell
Cell: a = 4.115 Å, b = 14.555 Å, c = 17.244 Å
Cs ×4 at 0.5000 0.0613 0.7500; neighbours 9 Se at 3.47–4.38 Å
Tb ×8 at 0.0000 0.3077 0.9078; neighbours 6 Se at 2.81–2.91 Å
Cu ×8 at 0.5000 0.4163 0.0317; neighbours 4 Se at 2.49–2.52 Å
Cu ×4 at 0.0000 0.1552 0.2500; neighbours 4 Se at 2.39–2.73 Å
Se ×8 at 0.0000 0.0604 0.3869; neighbours 3 Cu at 2.52–2.73 Å, 2 Tb at 2.84 Å, 2 Cs at 3.60 Å
Se ×8 at 0.5000 0.1685 0.5704; neighbours 2 Cu at 2.49 Å, 3 Tb at 2.82–2.91 Å, 1 Cs at 3.47 Å
Se ×4 at 0.5000 0.2393 0.2500; neighbours 2 Cu at 2.39 Å, 2 Tb at 2.81 Å, 3 Cs at 3.56–4.38 Å
Volume 258.2 Å³ per formula unit, formation energy -347 kcal/mol

---

### Cs2Cu2TiSe4
Space group P4_2/mcm (No. 132), 18 atoms in the conventional cell
Cell: a = 5.830 Å, c = 14.122 Å
Cs ×4 at 0.7597 0.7597 0.0000; neighbours 8 Se at 3.64 Å
Ti ×2 at 0.5000 0.5000 0.2500; neighbours 4 Se at 2.40 Å
Cu ×4 at 0.0000 0.5000 0.7500; neighbours 4 Se at 2.47 Å
Se ×8 at 0.7400 0.2600 0.1541; neighbours 1 Ti at 2.40 Å, 2 Cu at 2.47 Å, 4 Cs at 3.64 Å
Volume 240.0 Å³ per formula unit, formation energy -241 kcal/mol
Same arrangement of atoms: K2Cu2TiS4


Relaxed crystal structures (±3 kJ/mol per atom)

CsCu3Tm2Se5
Space group Cmcm (No. 63), 44 atoms in the conventional cell
Cell: a = 4.089 Å, b = 14.519 Å, c = 17.043 Å
Cs ×4 at 0.0000 0.4384 0.2500; neighbours 9 Se at 3.46–4.38 Å
Tm ×8 at 0.0000 0.3082 0.5931; neighbours 6 Se at 2.76–2.88 Å
Cu ×8 at 0.5000 0.4170 0.0336; neighbours 4 Se at 2.49–2.52 Å
Cu ×4 at 0.5000 0.3466 0.7500; neighbours 4 Se at 2.40–2.68 Å
Se ×8 at 0.0000 0.0623 0.3867; neighbours 3 Cu at 2.51–2.68 Å, 2 Tm at 2.80 Å, 2 Cs at 3.58 Å
Se ×8 at 0.5000 0.1713 0.9304; neighbours 2 Cu at 2.49 Å, 3 Tm at 2.79–2.88 Å, 1 Cs at 3.46 Å
Se ×4 at 0.5000 0.2398 0.2500; neighbours 2 Cu at 2.40 Å, 2 Tm at 2.76 Å, 3 Cs at 3.53–4.38 Å
Volume 253.0 Å³ per formula unit, formation energy -1451 kJ/mol

---

Cs3Cu20Te13
Space group Fm-3 (No. 202), 144 atoms in the conventional cell
Cell: a = 14.764 Å
Cs ×8 at 0.7500 0.2500 0.2500; neighbours 16 Cu at 3.71–4.12 Å, 12 Te at 4.13 Å
Cs ×4 at 0.0000 0.0000 0.0000; neighbours 12 Te at 4.04 Å, 12 Cu at 4.20 Å
Cu ×32 at 0.1049 0.6049 0.8951; neighbours 6 Cu at 2.61–3.10 Å, 4 Te at 2.68–2.73 Å, 1 Cs at 3.71 Å
Cu ×48 at 0.1262 0.0000 0.2546; neighbours 4 Te at 2.60–2.62 Å, 2 Cu at 2.61 Å, 3 Cs at 4.12–4.20 Å
Te ×48 at 0.0000 0.1241 0.2441; neighbours 6 Cu at 2.60–2.73 Å, 3 Cs at 4.04–4.13 Å
Te ×4 at 0.0000 0.0000 0.5000; neighbours 8 Cu at 2.68 Å
Volume 804.5 Å³ per formula unit, formation energy -1201 kJ/mol